# Relaxed crystal structures (calculated, ±3 kJ/mol per atom)

TbZrO14
Space group P1 (No. 1), 32 atoms in the conventional cell
Cell: a = 7.164 Å, b = 7.477 Å, c = 9.063 Å, α = 100.96 °, β = 102.55 °, γ = 117.71 °
Tb ×1 at 0.1157 0.8611 0.1211; neighbours 13 O at 2.24–3.19 Å
Tb ×1 at 0.5966 0.2399 0.7104; neighbours 10 O at 2.28–3.24 Å
Zr ×1 at 0.7857 0.3812 0.2766; neighbours 11 O at 2.10–2.93 Å
Zr ×1 at 0.6011 0.8492 0.3399; neighbours 11 O at 2.11–2.96 Å
O ×1 at 0.2723 0.1386 0.4684; neighbours 1 O at 1.34 Å, 2 Tb at 2.51–3.05 Å
O ×1 at 0.7154 0.2617 0.9829; neighbours 1 O at 1.32 Å, 1 Tb at 2.38 Å, 1 Zr at 2.50 Å
O ×1 at 0.0776 0.9941 0.9074; neighbours 1 O at 1.33 Å, 1 Tb at 2.36 Å
O ×1 at 0.7951 0.5779 0.9005; neighbours 1 O at 1.36 Å, 2 Tb at 2.31–2.37 Å
O ×1 at 0.2746 0.1516 0.7646; neighbours 1 O at 1.35 Å, 1 Tb at 2.28 Å
O ×1 at 0.7316 0.4308 0.5333; neighbours 1 O at 1.40 Å, 1 Tb at 2.41 Å, 1 Zr at 2.43 Å
O ×1 at 0.2943 0.2909 0.4033; neighbours 2 O at 1.29–1.34 Å, 1 Tb at 3.18 Å
O ×1 at 0.9604 0.5489 0.8724; neighbours 1 O at 1.36 Å, 2 Tb at 2.39–2.50 Å
O ×1 at 0.5892 0.5288 0.2822; neighbours 1 O at 1.45 Å, 2 Zr at 2.16–2.31 Å
O ×1 at 0.8782 0.2779 0.9296; neighbours 1 O at 1.32 Å, 1 Tb at 2.37 Å
O ×1 at 0.4868 0.0711 0.1318; neighbours 1 O at 1.49 Å, 2 Zr at 2.17–2.96 Å, 1 Tb at 2.34 Å
O ×1 at 0.0104 0.3366 0.4327; neighbours 1 O at 1.38 Å, 1 Zr at 2.10 Å
O ×1 at 0.4319 0.7780 0.8368; neighbours 1 O at 1.21 Å
O ×1 at 0.7738 0.7889 0.1822; neighbours 1 O at 1.46 Å, 1 Zr at 2.20 Å, 1 Tb at 2.46 Å
O ×1 at 0.0100 0.6979 0.5035; neighbours 1 O at 1.30 Å, 1 Zr at 2.36 Å
O ×1 at 0.4748 0.7267 0.5203; neighbours 1 O at 1.32 Å, 1 Zr at 2.18 Å
O ×1 at 0.2602 0.6479 0.1896; neighbours 1 O at 1.45 Å, 1 Zr at 2.11 Å, 1 Tb at 2.37 Å
O ×1 at 0.0713 0.6152 0.2409; neighbours 1 O at 1.45 Å, 1 Zr at 2.13 Å, 1 Tb at 2.24 Å
O ×1 at 0.5052 0.0819 0.3002; neighbours 1 O at 1.49 Å, 2 Zr at 2.21–2.30 Å, 1 Tb at 2.42 Å
O ×1 at 0.8182 0.9311 0.5780; neighbours 1 O at 1.33 Å, 1 Zr at 2.15 Å
O ×1 at 0.3562 0.5874 0.7924; neighbours 1 O at 1.21 Å
O ×1 at 0.7974 0.0975 0.5727; neighbours 1 O at 1.33 Å, 1 Zr at 2.16 Å, 1 Tb at 2.54 Å
O ×1 at 0.6362 0.5566 0.1371; neighbours 2 O at 1.45 Å, 2 Zr at 2.41–2.72 Å, 1 Tb at 3.17 Å
O ×1 at 0.4332 0.8811 0.5167; neighbours 1 O at 1.32 Å, 1 Zr at 2.24 Å, 1 Tb at 2.46 Å
O ×1 at 0.8815 0.1523 0.3006; neighbours 1 O at 1.38 Å, 2 Zr at 2.15–2.38 Å
O ×1 at 0.2598 0.1667 0.9118; neighbours 2 O at 1.33–1.35 Å, 2 Tb at 3.19–3.24 Å
O ×1 at 0.1849 0.2103 0.2509; neighbours 1 O at 1.29 Å, 1 Tb at 2.41 Å
O ×1 at 0.9202 0.6404 0.6094; neighbours 2 O at 1.30–1.40 Å, 1 Zr at 2.93 Å
Volume 197.5 Å³ per formula unit, formation energy −1397 kJ/mol

TcO2
Space group P4_2/mnm (No. 136), 6 atoms in the conventional cell
Cell: a = 4.769 Å, c = 2.770 Å
Tc ×2 at 0.5000 0.5000 0.0000; neighbours 6 O at 1.94–1.99 Å
O ×4 at 0.7124 0.2876 0.5000; neighbours 3 Tc at 1.94–1.99 Å
Volume 31.5 Å³ per formula unit, formation energy −433 kJ/mol